## Reactions of solids, 0 K (calculated)

Nd2O3 + 2 GdBr3 → 2 NdBr3 + Gd2O3   -23 ± 5 kcal/mol
3 ZnCl2 + 2 LaI3 → 3 ZnI2 + 2 LaCl3   -47 ± 3 kcal/mol
3 Cs2Se + Y2O3 → 3 Cs2O + Y2Se3   231 ± 10 kcal/mol
2 RbBr + CdI2 → 2 RbI + CdBr2   3 ± 1.2 kcal/mol
MgSe + CdI2 → MgI2 + CdSe   -3 ± 3 kcal/mol
3 ZnS + 2 ScCl3 → 3 ZnCl2 + Sc2S3   43 ± 7 kcal/mol
BeF2 + CdO → BeO + CdF2   -6 ± 1.9 kcal/mol
3 ZnF2 + 2 LuN → Zn3N2 + 2 LuF3   -71 ± 10 kcal/mol
3 SrCl2 + Nd2Te3 → 3 SrTe + 2 NdCl3   23 ± 10 kcal/mol
3 Na2S + Al2O3 → 3 Na2O + Al2S3   220 ± 7 kcal/mol


3 K2Te + 2 NdI3 ⟶ 6 KI + Nd2Te3
Formation energies (kcal/mol): K2Te -82.02; NdI3 -141.94; KI -78.57; Nd2Te3 -198.68.
ΔE = 6×(-78.57) + 1×(-198.68) − 3×(-82.02) − 2×(-141.94) ≈ -140 ± 12 kcal/mol

6 KBr + Ga2O3 ⟶ 3 K2O + 2 GaBr3
Formation energies (kcal/mol): KBr -92.5; Ga2O3 -262.6; K2O -83.7; GaBr3 -89.2.
ΔE = 3×(-83.7) + 2×(-89.2) − 6×(-92.5) − 1×(-262.6) ≈ 388 ± 7 kcal/mol

2 ScBr3 + La2O3 ⟶ Sc2O3 + 2 LaBr3
Formation energies (kcal/mol): ScBr3 -169.9; La2O3 -428.3; Sc2O3 -459.5; LaBr3 -211.5.
ΔE = 1×(-459.5) + 2×(-211.5) − 2×(-169.9) − 1×(-428.3) ≈ -114 ± 5 kcal/mol

Cs2Se + 2 AgCl ⟶ 2 CsCl + Ag2Se
Formation energies (kcal/mol): Cs2Se -89.4; AgCl -30.5; CsCl -106.1; Ag2Se -9.9.
ΔE = 2×(-106.1) + 1×(-9.9) − 1×(-89.4) − 2×(-30.5) ≈ -72 ± 5 kcal/mol

BeI2 + CdSe ⟶ BeSe + CdI2
Formation energies (kcal/mol): BeI2 -50; CdSe -35; BeSe -49; CdI2 -49.
ΔE = 1×(-49) + 1×(-49) − 1×(-50) − 1×(-35) = -13 ± 3 kcal/mol

LiF + AgBr ⟶ LiBr + AgF
Formation energies (kcal/mol): LiF -148; AgBr -22; LiBr -82; AgF -49.
ΔE = 1×(-82) + 1×(-49) − 1×(-148) − 1×(-22) = 39 ± 0.7 kcal/mol

2 AgBr + SrSe ⟶ Ag2Se + SrBr2
Formation energies (kcal/mol): AgBr -22.4; SrSe -109.8; Ag2Se -9.9; SrBr2 -169.7.
ΔE = 1×(-9.9) + 1×(-169.7) − 2×(-22.4) − 1×(-109.8) ≈ -25 ± 4 kcal/mol

3 MgI2 + 2 NdBr3 ⟶ 3 MgBr2 + 2 NdI3
Formation energies (kcal/mol): MgI2 -87.8; NdBr3 -201.2; MgBr2 -122.4; NdI3 -141.9.
ΔE = 3×(-122.4) + 2×(-141.9) − 3×(-87.8) − 2×(-201.2) ≈ 15 ± 3 kcal/mol


4 ScCl3 + 3 HfSe2 → 2 Sc2Se3 + 3 HfCl4   227 ± 70 kJ/mol
2 Y2Te3 + 3 ZrS2 → 2 Y2S3 + 3 ZrTe2   -106 ± 60 kJ/mol
3 CsF + ScI3 → 3 CsI + ScF3   -530 ± 7 kJ/mol
2 RbF + BaSe → Rb2Se + BaF2   2 ± 17 kJ/mol


3 CaSe + 2 GaN ⟶ Ca3N2 + Ga2Se3
Formation energies (kJ/mol): CaSe -446.6; GaN -131.9; Ca3N2 -406.8; Ga2Se3 -358.1.
ΔE = 1×(-406.8) + 1×(-358.1) − 3×(-446.6) − 2×(-131.9) ≈ 839 ± 30 kJ/mol

3 BeBr2 + La2Te3 ⟶ 3 BeTe + 2 LaBr3
Formation energies (kJ/mol): BeBr2 -354.3; La2Te3 -882.2; BeTe -107.8; LaBr3 -885.0.
ΔE = 3×(-107.8) + 2×(-885.0) − 3×(-354.3) − 1×(-882.2) ≈ -148 ± 40 kJ/mol

Zn3N2 + 3 CdI2 ⟶ 3 ZnI2 + Cd3N2
Formation energies (kJ/mol): Zn3N2 -23.1; CdI2 -205.5; ZnI2 -217.1; Cd3N2 228.5.
ΔE = 3×(-217.1) + 1×(228.5) − 1×(-23.1) − 3×(-205.5) ≈ 217 ± 50 kJ/mol

2 RbCl + MgO ⟶ Rb2O + MgCl2
Formation energies (kJ/mol): RbCl -436; MgO -604; Rb2O -324; MgCl2 -644.
ΔE = 1×(-324) + 1×(-644) − 2×(-436) − 1×(-604) = 508 ± 10 kJ/mol

Cs2S + ZnBr2 ⟶ 2 CsBr + ZnS
Formation energies (kJ/mol): Cs2S -361; ZnBr2 -320; CsBr -400; ZnS -202.
ΔE = 2×(-400) + 1×(-202) − 1×(-361) − 1×(-320) = -321 ± 13 kJ/mol

Al2O3 + Nd2S3 ⟶ Al2S3 + Nd2O3
Formation energies (kJ/mol): Al2O3 -1685; Nd2S3 -1168; Al2S3 -638; Nd2O3 -1807.
ΔE = 1×(-638) + 1×(-1807) − 1×(-1685) − 1×(-1168) = 408 ± 20 kJ/mol


3 Na2Se + 2 GaCl3 = 6 NaCl + Ga2Se3
Formation energies (kcal/mol): Na2Se -87.7; GaCl3 -124.8; NaCl -98.7; Ga2Se3 -85.6.
ΔE = 6×(-98.7) + 1×(-85.6) − 3×(-87.7) − 2×(-124.8) ≈ -165 ± 12 kcal/mol

Na2S + SrCl2 = 2 NaCl + SrS
Formation energies (kcal/mol): Na2S -88.8; SrCl2 -200.2; NaCl -98.7; SrS -114.6.
ΔE = 2×(-98.7) + 1×(-114.6) − 1×(-88.8) − 1×(-200.2) ≈ -23 ± 3 kcal/mol

3 CaSe + Sr3N2 = Ca3N2 + 3 SrSe
Formation energies (kcal/mol): CaSe -107; Sr3N2 -68; Ca3N2 -97; SrSe -110.
ΔE = 1×(-97) + 3×(-110) − 3×(-107) − 1×(-68) = -38 ± 9 kcal/mol


3 Na2O + 2 AlF3 ⟶ 6 NaF + Al2O3   -208 ± 7 kcal/mol
2 GaF3 + La2Te3 ⟶ Ga2Te3 + 2 LaF3   -118 ± 9 kcal/mol
2 Ag3N + 3 ZnTe ⟶ 3 Ag2Te + Zn3N2   -97 ± 11 kcal/mol